Relaxed crystal structure (calculated, ±0.7 kcal/mol per atom)

### BaSrPrHfO6
Space group P222 (No. 16), 40 atoms in the conventional cell
Cell: a = 8.418 Å, b = 8.460 Å, c = 8.475 Å
Ba ×1 at 0.5000 0.5000 0.5000; neighbours 12 O at 2.85–3.17 Å
Ba ×1 at 0.0000 0.0000 0.0000; neighbours 12 O at 2.90–3.08 Å
Ba ×1 at 0.5000 0.0000 0.0000; neighbours 12 O at 2.70–3.35 Å
Ba ×1 at 0.5000 0.0000 0.5000; neighbours 12 O at 2.74–3.44 Å
Sr ×1 at 0.0000 0.5000 0.0000; neighbours 8 O at 2.62–2.86 Å
Sr ×1 at 0.0000 0.0000 0.5000; neighbours 12 O at 2.53–3.27 Å
Sr ×1 at 0.5000 0.5000 0.0000; neighbours 8 O at 2.55–3.11 Å
Sr ×1 at 0.0000 0.5000 0.5000; neighbours 12 O at 2.59–3.24 Å
Pr ×4 at 0.7524 0.7480 0.7498; neighbours 6 O at 2.19–2.24 Å
Hf ×4 at 0.2468 0.2525 0.2504; neighbours 6 O at 2.08–2.10 Å
O ×4 at 0.7971 0.4934 0.7292; neighbours 1 Hf at 2.08 Å, 1 Pr at 2.19 Å, 2 Sr at 2.59–2.86 Å, 1 Ba at 3.17 Å
O ×4 at 0.7168 0.7592 0.4929; neighbours 1 Hf at 2.08 Å, 1 Pr at 2.20 Å, 2 Ba at 2.74–2.85 Å, 2 Sr at 3.14–3.24 Å
O ×4 at 0.4912 0.7091 0.7837; neighbours 1 Hf at 2.10 Å, 1 Pr at 2.24 Å, 1 Sr at 2.55 Å, 3 Ba at 2.99–3.44 Å
O ×4 at 0.7191 0.0081 0.7670; neighbours 1 Hf at 2.09 Å, 1 Pr at 2.22 Å, 3 Ba at 2.70–3.08 Å, 1 Sr at 3.27 Å
O ×4 at 0.7898 0.7285 0.0076; neighbours 1 Hf at 2.09 Å, 1 Pr at 2.21 Å, 2 Sr at 2.62–3.11 Å, 2 Ba at 2.90–3.35 Å
O ×4 at 0.0065 0.7909 0.7136; neighbours 1 Hf at 2.08 Å, 1 Pr at 2.19 Å, 2 Sr at 2.53–3.06 Å, 1 Ba at 3.00 Å
Volume 150.9 Å³ per formula unit, formation energy −796 kcal/mol